Crystal structures (calculated, machine-learned potential, ±5 kJ/mol per atom)

SmEr3Se6
Space group P2_1/m (No. 11), 20 atoms in the conventional cell
Cell: a = 11.393 Å, b = 4.077 Å, c = 11.695 Å, β = 108.80 °
Sm ×2 at 0.4533 0.2500 0.3059
Er ×2 at 0.3395 0.2500 0.9155
Er ×2 at 0.8176 0.2500 0.4974
Er ×2 at 0.0640 0.2500 0.1678
Se ×2 at 0.6945 0.2500 0.2491
Se ×2 at 0.5830 0.2500 0.9043
Se ×2 at 0.3841 0.2500 0.5352
Se ×2 at 0.0197 0.2500 0.3862
Se ×2 at 0.8952 0.7500 0.0605
Se ×2 at 0.2404 0.7500 0.2750
Volume 257.1 Å³ per formula unit, formation energy -2102 kJ/mol

YbErSe2
Space group R-3m (No. 166), 12 atoms in the conventional cell
Cell: a = 4.051 Å, c = 20.018 Å
Yb ×3 at 0.0000 0.0000 0.5000
Er ×3 at 0.6667 0.3333 0.3333
Se ×6 at 0.3333 0.6667 0.4145
Volume 94.9 Å³ per formula unit, formation energy -814 kJ/mol
Same arrangement of atoms: GdUN2, LiRhO2, RbKCl2, LiCuO2

Er2Si3
Space group Pmm2 (No. 25), 5 atoms in the conventional cell
Cell: a = 3.799 Å, b = 3.968 Å, c = 6.693 Å
Er ×1 at 0.0000 0.0000 0.0034
Er ×1 at 0.5000 0.0000 0.4945
Si ×1 at 0.5000 0.5000 0.8078
Si ×1 at 0.5000 0.5000 0.1549
Si ×1 at 0.0000 0.5000 0.3675
Volume 100.9 Å³ per formula unit, formation energy -312 kJ/mol